# Mixtures of solids and their lowest-energy products at 0 K (calculated)

3 HfF4 + 4 Sc = 3 Hf + 4 ScF3   -8.16 ± 0.4 eV
MgBr2 + 2 Na = Mg + 2 NaBr   -2.05 ± 0.1 eV
UCl6 + CCl3 = CCl4 + UCl5   -0.01 ± 0.08 eV
Rh2Se3 + 2 Tb = 2 Rh + Tb2Se3   -8.30 ± 0.3 eV
ZnO + Ce2O3 = Zn + 2 CeO2   -0.46 ± 0.14 eV
Li2S + SrS: no products of lower energy found

* * *

# MnHf3F6 polymorphs (±7 meV/atom)

A) R32, 181.1 Å³ per formula unit, energy above the lowest 22 meV/atom
   Hf: 2 F at 1.99 Å
   Mn: 6 F at 2.13 Å
   F: 1 Hf at 1.99 Å, 1 Mn at 2.13 Å
B) C2, 169.0 Å³ per formula unit, energy above the lowest 0 meV/atom
   Hf: 6 F at 1.93–2.08 Å
   Hf: 2 F at 2.06–2.17 Å
   F: 2 Hf at 2.03–2.17 Å
   F: 2 Hf at 2.06–2.08 Å
   F: 1 Hf at 1.93 Å

* * *

# HfO3F4 polymorphs (±5 kJ/mol)

A) P2_1/c, 123.4 Å³ per formula unit, relative energy 0.0 kJ/mol; a = 6.584 Å, b = 10.059 Å, c = 8.570 Å, β = 119.6 °
   Hf (0.258, 0.551, 0.012): 6 F at 1.92–2.12 Å, 1 O at 2.42 Å
   O (0.189, 0.619, 0.492): 2 O at 1.24–1.29 Å
   O (0.983, 0.851, 0.887): 1 O at 1.24 Å
   O (0.333, 0.786, 0.076): 1 O at 1.29 Å, 1 Hf at 2.42 Å
   F (0.966, 0.607, 0.037): 2 Hf at 2.07–2.11 Å
   F (0.572, 0.610, 0.020): 2 Hf at 2.06–2.12 Å
   F (0.105, 0.623, 0.773): 1 Hf at 1.92 Å
   F (0.428, 0.560, 0.269): 1 Hf at 1.92 Å

B) C2/c, 148.6 Å³ per formula unit, relative energy 117.3 kJ/mol; a = 10.949 Å, b = 10.069 Å, c = 6.623 Å, β = 125.5 °
   Hf (0.000, 0.049, 0.750): 6 F at 1.91–2.12 Å, 1 O at 2.43 Å
   O (0.781, 0.697, 0.526): 1 O at 1.21 Å
   O (0.000, 0.290, 0.750): 1 Hf at 2.43 Å
   F (0.002, 0.112, 0.057): 2 Hf at 2.07–2.12 Å
   F (0.292, 0.597, 0.553): 1 Hf at 1.91 Å